Eu3Zr polymorphs (computed, ±7 meV/atom)

a) Pm-3m, 139.2 Å³ per formula unit, energy above the lowest 14 meV/atom; a = 5.182 Å
   Eu (0.500, 0.000, 0.000): 4 Zr at 3.66 Å, 8 Eu at 3.66 Å
   Zr (0.500, 0.500, 0.500): 12 Eu at 3.66 Å

b) I4/mmm, 139.6 Å³ per formula unit, energy above the lowest 0 meV/atom; a = 5.217 Å, c = 10.261 Å
   Eu (0.000, 0.500, 0.250): 8 Eu at 3.66–3.69 Å, 4 Zr at 3.66 Å
   Eu (0.000, 0.000, 0.500): 8 Eu at 3.66 Å, 4 Zr at 3.69 Å
   Zr (0.500, 0.500, 0.500): 12 Eu at 3.66–3.69 Å

---

Relaxed crystal structures (±0.05 eV per atom)

BaEuZr2O6
Space group Pmm2 (No. 25), 40 atoms in the conventional cell
Cell: a = 8.247 Å, b = 8.257 Å, c = 8.316 Å
Ba ×1 at 0.5000 0.5000 0.0081; neighbours 12 O at 2.73–3.35 Å
Ba ×1 at 0.0000 0.5000 0.4997; neighbours 12 O at 2.77–3.20 Å
Ba ×1 at 0.0000 0.0000 0.4921; neighbours 12 O at 2.71–3.35 Å
Ba ×1 at 0.0000 0.0000 0.9932; neighbours 12 O at 2.71–3.30 Å
Eu ×1 at 0.5000 0.5000 0.5108; neighbours 10 O at 2.58–3.02 Å
Eu ×1 at 0.5000 0.0000 0.4986; neighbours 12 O at 2.57–3.09 Å
Eu ×1 at 0.5000 0.0000 0.9922; neighbours 10 O at 2.67–3.16 Å
Eu ×1 at 0.0000 0.5000 0.0053; neighbours 12 O at 2.54–3.18 Å
Zr ×4 at 0.2518 0.7506 0.7500; neighbours 6 O at 2.08–2.11 Å
Zr ×4 at 0.2535 0.7498 0.2501; neighbours 6 O at 2.08–2.11 Å
O ×2 at 0.2903 0.5000 0.7534; neighbours 2 Zr at 2.09 Å, 2 Eu at 2.66–3.18 Å, 2 Ba at 2.73–3.19 Å
O ×2 at 0.2142 0.0000 0.7386; neighbours 2 Zr at 2.08 Å, 2 Ba at 2.71–2.76 Å, 2 Eu at 3.09–3.16 Å
O ×2 at 0.2131 0.5000 0.2260; neighbours 2 Zr at 2.10 Å, 1 Eu at 2.54 Å, 2 Ba at 2.88–2.98 Å
O ×2 at 0.2930 0.0000 0.2639; neighbours 2 Zr at 2.09 Å, 2 Eu at 2.59–2.83 Å, 2 Ba at 3.07–3.30 Å
O ×2 at 0.5000 0.7924 0.7293; neighbours 2 Zr at 2.08 Å, 3 Eu at 2.57–3.02 Å, 1 Ba at 3.35 Å
O ×2 at 0.5000 0.7049 0.2768; neighbours 2 Zr at 2.08 Å, 2 Eu at 2.58–3.06 Å, 1 Ba at 2.80 Å
O ×2 at 0.0000 0.7127 0.7767; neighbours 2 Zr at 2.11 Å, 1 Eu at 2.59 Å, 3 Ba at 2.90–3.35 Å
O ×2 at 0.0000 0.7810 0.2356; neighbours 2 Zr at 2.11 Å, 3 Ba at 2.71–3.20 Å, 1 Eu at 3.01 Å
O ×4 at 0.2763 0.7672 0.0001; neighbours 2 Zr at 2.09 Å, 2 Eu at 2.67–3.17 Å, 2 Ba at 2.88–2.98 Å
O ×4 at 0.2353 0.7386 0.5001; neighbours 2 Zr at 2.09 Å, 2 Ba at 2.77–2.90 Å, 2 Eu at 2.94–3.07 Å
Volume 141.6 Å³ per formula unit, formation energy -36.54 eV per formula unit

Ti2MnZn
Space group Fm-3m (No. 225), 16 atoms in the conventional cell
Cell: a = 6.141 Å
Ti ×8 at 0.2500 0.7500 0.2500; neighbours 4 Zn at 2.66 Å, 4 Mn at 2.66 Å, 6 Ti at 3.07 Å
Mn ×4 at 0.5000 0.0000 0.5000; neighbours 8 Ti at 2.66 Å, 6 Zn at 3.07 Å
Zn ×4 at 0.0000 0.0000 0.5000; neighbours 8 Ti at 2.66 Å, 6 Mn at 3.07 Å
Volume 57.9 Å³ per formula unit, formation energy -0.69 eV per formula unit
Same arrangement of atoms: MgNi2In, Er2CoIr, FeRh2Cu, TaCrRe2

NaMg14Ce
Space group P-6m2 (No. 187), 16 atoms in the conventional cell
Cell: a = 6.599 Å, c = 10.374 Å
Na ×1 at 0.0000 0.0000 0.5000; neighbours 12 Mg at 3.21–3.30 Å
Ce ×1 at 0.0000 0.0000 0.0000; neighbours 12 Mg at 3.25–3.30 Å
Mg ×3 at 0.0157 0.5078 0.0000; neighbours 10 Mg at 3.14–3.45 Å, 2 Ce at 3.30 Å
Mg ×3 at 0.0006 0.5003 0.5000; neighbours 10 Mg at 3.19–3.31 Å, 2 Na at 3.30 Å
Mg ×6 at 0.1686 0.8314 0.2522; neighbours 10 Mg at 3.19–3.34 Å, 1 Na at 3.21 Å, 1 Ce at 3.25 Å
Mg ×2 at 0.6667 0.3333 0.2403; neighbours 12 Mg at 3.19–3.30 Å
Volume 391.3 Å³ per formula unit, formation energy 0.45 eV per formula unit
Same arrangement of atoms: Mg14CrCu, Mg14FeNi, Mg14NbCd, Mg14AlSn

Li5Cu2Ni3O10
Space group P1 (No. 1), 20 atoms in the conventional cell
Cell: a = 4.851 Å, b = 4.914 Å, c = 7.687 Å, α = 74.42 °, β = 75.38 °, γ = 79.78 °
Li ×1 at 0.1951 0.4924 0.5906; neighbours 6 O at 1.95–2.29 Å
Li ×1 at 0.3981 0.5002 0.2177; neighbours 6 O at 1.95–2.24 Å
Li ×1 at 0.4910 0.9893 0.5068; neighbours 6 O at 1.91–2.45 Å
Li ×1 at 0.5991 0.5018 0.7867; neighbours 6 O at 1.97–2.23 Å
Li ×1 at 0.7894 0.5052 0.4121; neighbours 5 O at 1.96–2.40 Å
Cu ×1 at 0.1056 0.0065 0.3003; neighbours 6 O at 1.82–2.38 Å
Cu ×1 at 0.8981 0.9921 0.6980; neighbours 6 O at 1.82–2.37 Å
Ni ×1 at 0.0026 0.5001 0.9976; neighbours 6 O at 2.01–2.08 Å
Ni ×1 at 0.6922 0.0036 0.1061; neighbours 6 O at 1.86–2.24 Å
Ni ×1 at 0.3082 0.9965 0.8978; neighbours 6 O at 1.86–1.95 Å
O ×1 at 0.0659 0.8008 0.1249; neighbours 3 Ni at 1.93–2.08 Å, 1 Cu at 1.95 Å, 1 Li at 2.11 Å
O ×1 at 0.3788 0.2513 0.0169; neighbours 3 Ni at 1.86–2.02 Å, 2 Li at 2.03–2.24 Å, 1 Cu at 2.38 Å
O ×1 at 0.1511 0.2559 0.4253; neighbours 2 Cu at 1.82–2.32 Å, 4 Li at 1.96–2.04 Å
O ×1 at 0.2175 0.7548 0.7720; neighbours 1 Cu at 1.88 Å, 2 Ni at 1.89–2.01 Å, 3 Li at 2.05–2.27 Å
O ×1 at 0.4451 0.7867 0.3385; neighbours 1 Cu at 1.85 Å, 4 Li at 1.91–2.29 Å, 1 Ni at 2.03 Å
O ×1 at 0.5402 0.1942 0.6804; neighbours 1 Cu at 1.86 Å, 1 Ni at 1.89 Å, 4 Li at 1.95–2.40 Å
O ×1 at 0.7886 0.2484 0.2245; neighbours 2 Ni at 1.87–2.01 Å, 1 Cu at 1.88 Å, 3 Li at 2.08–2.45 Å
O ×1 at 0.8391 0.7438 0.5768; neighbours 2 Cu at 1.82–2.36 Å, 4 Li at 1.95–2.02 Å
O ×1 at 0.6207 0.7561 0.9821; neighbours 3 Ni at 1.86–2.06 Å, 2 Li at 2.07–2.23 Å, 1 Cu at 2.37 Å
O ×1 at 0.9736 0.2204 0.8449; neighbours 3 Ni at 1.86–2.24 Å, 1 Cu at 1.92 Å, 2 Li at 2.14–2.19 Å
Volume 169.6 Å³ per formula unit, formation energy -27.26 eV per formula unit

Tb3RuO7
Space group Cmcm (No. 63), 44 atoms in the conventional cell
Cell: a = 10.472 Å, b = 7.185 Å, c = 7.341 Å
Tb ×4 at 0.5000 0.0000 0.5000; neighbours 8 O at 2.30–2.60 Å
Tb ×8 at 0.7231 0.3012 0.2500; neighbours 7 O at 2.20–2.46 Å
Ru ×4 at 0.5000 0.5000 0.5000; neighbours 6 O at 1.95 Å
O ×16 at 0.6289 0.3066 0.5390; neighbours 1 Ru at 1.96 Å, 3 Tb at 2.32–2.60 Å
O ×8 at 0.1316 0.5254 0.2500; neighbours 4 Tb at 2.20–2.30 Å
O ×4 at 0.5000 0.4102 0.2500; neighbours 2 Ru at 1.95 Å, 2 Tb at 2.46 Å
Volume 138.1 Å³ per formula unit, formation energy -33.25 eV per formula unit

CaMg2C3O9
Space group C2/c (No. 15), 60 atoms in the conventional cell
Cell: a = 10.772 Å, b = 4.721 Å, c = 12.078 Å, β = 100.78 °
Ca ×4 at 0.0000 0.0000 0.0000; neighbours 6 O at 2.30–2.34 Å
Mg ×8 at 0.8332 0.5004 0.6733; neighbours 6 O at 2.05–2.15 Å
C ×8 at 0.6741 0.9981 0.5832; neighbours 3 O at 1.28 Å
C ×4 at 0.0000 0.0015 0.2500; neighbours 3 O at 1.28–1.30 Å
O ×8 at 0.7933 0.6566 0.8291; neighbours 1 C at 1.29 Å, 2 Mg at 2.12–2.14 Å
O ×8 at 0.1303 0.6091 0.4871; neighbours 1 C at 1.28 Å, 1 Mg at 2.11 Å, 1 Ca at 2.34 Å
O ×8 at 0.9398 0.1366 0.1653; neighbours 1 C at 1.28 Å, 1 Mg at 2.08 Å, 1 Ca at 2.30 Å
O ×4 at 0.0000 0.2728 0.7500; neighbours 1 C at 1.30 Å, 2 Mg at 2.15 Å
O ×8 at 0.8196 0.7707 0.4064; neighbours 1 C at 1.28 Å, 1 Mg at 2.05 Å, 1 Ca at 2.33 Å
Volume 150.9 Å³ per formula unit, formation energy -35.77 eV per formula unit

HfPd2Cd
Space group I-4m2 (No. 119), 8 atoms in the conventional cell
Cell: a = 3.950 Å, c = 8.609 Å
Hf ×2 at 0.0000 0.0000 0.0000; neighbours 8 Pd at 2.79–2.92 Å, 4 Cd at 2.92 Å, 4 Hf at 3.95 Å
Cd ×2 at 0.0000 0.5000 0.2500; neighbours 8 Pd at 2.79–2.92 Å, 4 Hf at 2.92 Å
Pd ×2 at 0.5000 0.0000 0.2500; neighbours 4 Cd at 2.79 Å, 4 Hf at 2.92 Å, 4 Pd at 2.92 Å
Pd ×2 at 0.5000 0.5000 0.0000; neighbours 4 Hf at 2.79 Å, 4 Pd at 2.92 Å, 4 Cd at 2.92 Å
Volume 67.1 Å³ per formula unit, formation energy -2.33 eV per formula unit
Same arrangement of atoms: ZrIr2Ga

Eu2Zr2O7
Space group Fd-3m (No. 227), 88 atoms in the conventional cell, origin choice 2
Cell: a = 10.545 Å
Eu ×16 at 0.2500 0.0000 0.2500; neighbours 8 O at 2.28–2.53 Å
Zr ×16 at 0.5000 0.5000 0.5000; neighbours 6 O at 2.08 Å
O ×48 at 0.6625 0.8750 0.3750; neighbours 2 Zr at 2.08 Å, 2 Eu at 2.53 Å
O ×8 at 0.1250 0.1250 0.1250; neighbours 4 Eu at 2.28 Å
Volume 146.6 Å³ per formula unit, formation energy -40.31 eV per formula unit
Same arrangement of atoms: Dy2Ru2O7, Tm2Pt2O7, Sc2Si2O7, Eu2Ru2O7